## Lowest-energy products of mixtures of solids, 0 K (calculated, from a machine-learned potential)

Rb2O + K2O: no products of lower energy found
3 NiS + 2 Sc = 3 Ni + Sc2S3   -190 ± 6 kcal/mol
GeI4 + 2 Fe = Ge + 2 FeI2   -16 ± 3 kcal/mol
3 PbTe + 2 Tb = 3 Pb + Tb2Te3   -140 ± 7 kcal/mol
NbCl5 + HfCl4: no products of lower energy found
UCl6 + ReCl4 = ReCl5 + UCl5   -1 ± 2 kcal/mol